# Polymorphs of ZnSnP2O7 (calculated, machine-learned potential, ±7 meV/atom)

1) P-1, 148.6 Å³ per formula unit, energy above the lowest 10 meV/atom
   Zn: 4 O at 1.92–2.02 Å
   Sn: 5 O at 2.17–2.82 Å
   P: 4 O at 1.50–1.61 Å
   O: 1 to 2 P at 1.50–1.61 Å, 0 to 2 Sn at 2.17–2.82 Å, 0 to 2 Zn at 1.92–2.02 Å

2) P-1, 133.6 Å³ per formula unit, energy above the lowest 18 meV/atom
   Zn: 5 O at 2.00–2.14 Å
   Sn: 5 O at 2.09–2.60 Å
   P: 4 O at 1.51–1.61 Å
   O: 1 to 2 P at 1.51–1.61 Å, 0 to 2 Zn at 2.00–2.14 Å, 0 to 1 Sn at 2.09–2.60 Å

3) P2_1/c, 140.4 Å³ per formula unit, energy above the lowest 0 meV/atom
   Zn: 5 O at 1.98–2.25 Å
   Sn: 5 O at 2.17–2.87 Å
   P: 4 O at 1.50–1.60 Å
   O: 1 to 2 P at 1.50–1.60 Å, 0 to 1 Zn at 1.98–2.25 Å, 0 to 1 Sn at 2.17–2.87 Å


# Polymorphs of ZnTe2O5

a) P4_2/nbc, 117.3 Å³ per formula unit, relative energy 0 meV/atom
   Zn: 4 to 8 O at 2.02–2.32 Å
   Te: 4 O at 1.88–2.21 Å
   O: 1 to 2 Te at 1.88–2.21 Å, 0 to 2 Zn at 2.02–2.32 Å
b) Pnma, 115.0 Å³ per formula unit, relative energy 2 meV/atom
   Zn: 6 O at 2.04–2.18 Å
   Te: 3 to 5 O at 1.87–2.23 Å
   O: 1 to 2 Te at 1.87–2.23 Å, 0 to 2 Zn at 2.04–2.18 Å


# Polymorphs of ZnTiP2O7 (±7 kJ/mol)

A) P2_1/c, 124.4 Å³ per formula unit, relative energy 0.0 kJ/mol
   Ti: 6 O at 2.16–2.22 Å
   Zn: 5 O at 1.96–2.08 Å
   P: 4 O at 1.49–1.61 Å
   O: 1 to 2 P at 1.49–1.61 Å, 0 to 1 Zn at 1.96–2.08 Å, 0 to 2 Ti at 2.16–2.22 Å
B) P-1, 120.9 Å³ per formula unit, relative energy 16.6 kJ/mol
   Ti: 6 O at 2.15–2.32 Å
   Zn: 6 O at 2.06–2.20 Å
   P: 4 O at 1.51–1.57 Å
   O: 1 to 2 P at 1.51–1.57 Å, 0 to 2 Zn at 2.06–2.20 Å, 0 to 2 Ti at 2.15–2.32 Å
C) P-1, 121.0 Å³ per formula unit, relative energy 32.5 kJ/mol
   Ti: 6 O at 2.13–2.30 Å
   Zn: 5 O at 2.04–2.15 Å
   P: 4 O at 1.48–1.62 Å
   O: 1 to 2 P at 1.48–1.62 Å, 0 to 2 Zn at 2.04–2.15 Å, 0 to 2 Ti at 2.13–2.30 Å